## X4Fe3B6 in R-3m (No. 166): X = Ce, Pr, Nd, Sm and Tb (calculated, from a machine-learned potential, ±0.05 eV/atom)

compound,a (Å),c (Å),volume per formula unit (Å³),formation energy (eV/atom)
Ce4Fe3B6,5.280,22.477,180.9,-0.404
Pr4Fe3B6,5.347,22.504,185.8,-0.358
Nd4Fe3B6,5.343,22.422,184.7,-0.365
Sm4Fe3B6,5.326,22.193,181.8,-0.378
Tb4Fe3B6,5.312,21.971,179.0,-0.391